Relaxed crystal structures (computed, ±1.2 kcal/mol per atom)

### CuEuO3
Space group C2/c (No. 15), 40 atoms in the conventional cell
Cell: a = 14.396 Å, b = 6.450 Å, c = 6.243 Å, β = 113.14 °
Eu ×8 at 0.3126 0.6484 0.2998; neighbours 8 O at 2.29–3.22 Å
Cu ×8 at 0.0876 0.4252 0.4989; neighbours 4 O at 1.82–1.84 Å
O ×8 at 0.2007 0.4390 0.0025; neighbours 1 Cu at 1.84 Å, 4 Eu at 2.29–3.22 Å
O ×8 at 0.0329 0.6765 0.5193; neighbours 2 Cu at 1.82 Å, 1 Eu at 2.35 Å
O ×8 at 0.3468 0.6764 0.9686; neighbours 1 Cu at 1.83 Å, 3 Eu at 2.31–2.52 Å
Volume 66.6 Å³ per formula unit, formation energy -229 kcal/mol

### P3H
Space group P1 (No. 1), 4 atoms in the conventional cell
Cell: a = 3.434 Å, b = 4.466 Å, c = 5.450 Å, α = 114.05 °, β = 105.01 °, γ = 91.15 °
P ×1 at 0.7446 0.2968 0.2138; neighbours 1 H at 1.42 Å, 2 P at 2.20 Å
P ×1 at 0.1813 0.5241 0.6409; neighbours 3 P at 2.21–2.26 Å
P ×1 at 0.6354 0.1654 0.5409; neighbours 3 P at 2.20–2.26 Å
H ×1 at 0.9386 0.0137 0.1044; neighbours 1 P at 1.42 Å
Volume 73.0 Å³ per formula unit, formation energy 13 kcal/mol

---

Relaxed crystal structures (±0.05 eV per atom)

Mg2P2O7
Space group C2/m (No. 12), 22 atoms in the conventional cell
Cell: a = 6.430 Å, b = 8.252 Å, c = 4.486 Å, β = 103.61 °
Mg ×4 at 0.5000 0.8120 0.5000; neighbours 6 O at 2.04–2.23 Å
P ×4 at 0.7800 0.0000 0.0932; neighbours 4 O at 1.52–1.57 Å
O ×8 at 0.7733 0.8475 0.2796; neighbours 1 P at 1.52 Å, 2 Mg at 2.04–2.23 Å
O ×2 at 0.5000 0.5000 0.0000; neighbours 2 P at 1.57 Å
O ×4 at 0.6185 0.0000 0.7868; neighbours 1 P at 1.52 Å, 2 Mg at 2.04 Å
Volume 115.7 Å³ per formula unit, formation energy -32.09 eV per formula unit

CrTcGe2
Space group Imm2 (No. 44), 8 atoms in the conventional cell
Cell: a = 3.009 Å, b = 7.328 Å, c = 5.208 Å
Cr ×2 at 0.5000 0.5000 0.8363; neighbours 6 Ge at 2.51–2.53 Å, 4 Tc at 2.98–3.03 Å, 2 Cr at 3.01 Å
Tc ×2 at 0.0000 0.5000 0.3307; neighbours 6 Ge at 2.52 Å, 4 Cr at 2.98–3.03 Å, 2 Tc at 3.01 Å
Ge ×4 at 0.5000 0.2499 0.1665; neighbours 3 Cr at 2.51–2.53 Å, 3 Tc at 2.52 Å
Volume 57.4 Å³ per formula unit, formation energy -0.17 eV per formula unit